Crystal structures (calculated, from a machine-learned potential, ±5 kJ/mol per atom)

Ca4Al6SO12
Space group I-43m (No. 217), 46 atoms in the conventional cell
Cell: a = 9.005 Å
Ca ×8 at 0.1775 0.8225 0.8225; neighbours 3 O at 2.27 Å, 1 S at 2.77 Å
Al ×12 at 0.5000 0.0000 0.2500; neighbours 4 O at 1.75 Å
S ×2 at 0.5000 0.5000 0.5000; neighbours 4 Ca at 2.77 Å
O ×24 at 0.9257 0.3536 0.3536; neighbours 2 Al at 1.75 Å, 1 Ca at 2.27 Å
Volume 365.1 Å³ per formula unit, formation energy -7477 kJ/mol

SrMg3
Space group Fm-3m (No. 225), 16 atoms in the conventional cell
Cell: a = 7.666 Å
Sr ×4 at 0.5000 0.5000 0.5000; neighbours 14 Mg at 3.32–3.83 Å
Mg ×4 at 0.0000 0.5000 0.5000; neighbours 8 Mg at 3.32 Å, 6 Sr at 3.83 Å
Mg ×8 at 0.2500 0.2500 0.2500; neighbours 4 Mg at 3.32 Å, 4 Sr at 3.32 Å
Volume 112.6 Å³ per formula unit, formation energy -7 kJ/mol

NiYO3
Space group Pnma (No. 62), 20 atoms in the conventional cell
Cell: a = 5.557 Å, b = 7.313 Å, c = 5.142 Å
Y ×4 at 0.4219 0.2500 0.4798; neighbours 9 O at 2.24–3.04 Å
Ni ×4 at 0.5000 0.5000 0.0000; neighbours 6 O at 1.91–2.02 Å
O ×8 at 0.3082 0.9508 0.6963; neighbours 2 Ni at 1.92–2.02 Å, 3 Y at 2.29–2.53 Å
O ×4 at 0.4714 0.7500 0.1004; neighbours 2 Ni at 1.91 Å, 3 Y at 2.24–3.04 Å
Volume 52.2 Å³ per formula unit, formation energy -1229 kJ/mol

ICl
Space group P2_1/c (No. 14), 16 atoms in the conventional cell
Cell: a = 11.980 Å, b = 4.239 Å, c = 11.738 Å, β = 117.34 °
I ×4 at 0.7039 0.8652 0.6339; neighbours 2 Cl at 2.36–2.84 Å, 1 I at 2.99 Å
I ×4 at 0.1819 0.8671 0.1007; neighbours 1 Cl at 2.47 Å, 1 I at 2.99 Å
Cl ×4 at 0.5346 0.8589 0.1562; neighbours 1 I at 2.36 Å
Cl ×4 at 0.9124 0.1467 0.6190; neighbours 2 I at 2.47–2.84 Å
Volume 66.2 Å³ per formula unit, formation energy -37 kJ/mol

Na4Mg3ZrP2S4O24
Space group P1 (No. 1), 114 atoms in the conventional cell
Cell: a = 8.730 Å, b = 8.732 Å, c = 21.882 Å, α = 90.33 °, β = 90.03 °, γ = 119.95 °
Na: neighbours 6 to 8 O at 2.25–3.04 Å
Mg: neighbours 6 O at 1.96–2.23 Å
Zr: neighbours 6 O at 1.99–2.15 Å
P: neighbours 4 O at 1.49–1.58 Å
S: neighbours 4 O at 1.44–1.51 Å
O: neighbours 0 to 1 S at 1.44–1.51 Å, 0 to 1 Mg at 1.96–2.23 Å, 0 to 3 Na at 2.25–3.04 Å, 0 to 1 P at 1.49–1.58 Å, 0 to 1 Zr at 1.99–2.15 Å
Volume 481.8 Å³ per formula unit, formation energy -8869 kJ/mol

LiCa2Ga
Space group Fm-3m (No. 225), 16 atoms in the conventional cell
Cell: a = 7.480 Å
Li ×4 at 0.0000 0.0000 0.0000; neighbours 8 Ca at 3.24 Å
Ca ×8 at 0.7500 0.2500 0.2500; neighbours 4 Li at 3.24 Å, 4 Ga at 3.24 Å, 6 Ca at 3.74 Å
Ga ×4 at 0.5000 0.5000 0.5000; neighbours 8 Ca at 3.24 Å
Volume 104.6 Å³ per formula unit, formation energy -103 kJ/mol